Reactions of ZrSe2 with selenides of the lanthanides (calculated, ±0.2 eV)

element: La, Ce, Pr, Nd, Sm, Gd, Tb
reaction: La2Se3 + ZrSe2 → La2ZrSe5, Ce2Se3 + ZrSe2 → Ce2ZrSe5, Pr2Se3 + ZrSe2 → Pr2ZrSe5, Nd2Se3 + ZrSe2 → Nd2ZrSe5, Sm2Se3 + ZrSe2 → Sm2ZrSe5, Gd2Se3 + ZrSe2 → Gd2ZrSe5, Tb2Se3 + ZrSe2 → Tb2ZrSe5
energy per formula unit of product (eV): -0.43, -0.40, -0.36, -0.34, -0.20, -0.10, -0.06

---

Reactions of Ce2S3 with sulfides of the lanthanides (±0.11 eV)

| element | reaction | reaction energy per formula unit formed (eV) |
| --- | --- | --- |
| Dy | Dy2S3 + Ce2S3 = 2 CeDyS3 | -0.10 |
| Er | Er2S3 + Ce2S3 = 2 CeErS3 | -0.12 |
| Tm | Tm2S3 + Ce2S3 = 2 CeTmS3 | -0.13 |
| Yb | Yb2S3 + Ce2S3 = 2 YbCeS3 | -0.21 |
| Lu | Lu2S3 + Ce2S3 = 2 CeLuS3 | -0.15 |

---

Reactions of GeS2 with sulfides of the lanthanides (±40 kJ/mol)

element	reaction	reaction energy per formula unit formed (kJ/mol)	change in volume (%)
La	2 La2S3 + 3 GeS2 → La4Ge3S12	-85	-4.5
Ce	2 Ce2S3 + 3 GeS2 → Ce4Ge3S12	-65	-4.4
Pr	2 Pr2S3 + 3 GeS2 → Pr4Ge3S12	-48	-4.7
Nd	2 Nd2S3 + 3 GeS2 → Nd4Ge3S12	-45	-4.9
Sm	2 Sm2S3 + 3 GeS2 → Sm4Ge3S12	-32	-5.0
Gd	2 Gd2S3 + 3 GeS2 → Gd4Ge3S12	0	-5.3

---

Reactions of Si3N4 with nitrides of the lanthanides (±16 kcal/mol)

| element | reaction | energy per formula unit of product (kcal/mol) | change in volume (%) |
| --- | --- | --- | --- |
| La | 3 LaN + 2 Si3N4 -> La3Si6N11 | -74 | -2.4 |
| Ce | 3 CeN + 2 Si3N4 -> Ce3Si6N11 | -50 | 2.7 |
| Pr | 3 PrN + 2 Si3N4 -> Pr3Si6N11 | -53 | -0.7 |
| Nd | 3 NdN + 2 Si3N4 -> Nd3Si6N11 | -50 | -0.4 |
| Sm | 3 SmN + 2 Si3N4 -> Sm3Si6N11 | -38 | 0.5 |